# Polymorphs of Li2IrO3 (calculated, ±4 kJ/mol)

a) P1, 52.6 Å³ per formula unit, relative energy 0.5 kJ/mol
   Li: 6 O at 1.97–2.24 Å
   Ir: 6 O at 2.00–2.07 Å, 1 Ir at 2.58 Å
   O: 4 Li at 1.97–2.24 Å, 2 Ir at 2.00–2.07 Å

b) Fddd, 52.9 Å³ per formula unit, relative energy 0.0 kJ/mol
   Li: 6 O at 1.97–2.23 Å
   Ir: 6 O at 2.00–2.06 Å, 1 Ir at 2.58 Å
   O: 4 Li at 1.97–2.23 Å, 2 Ir at 2.00–2.06 Å

* * *

# Polymorphs of Li2Mg (±7 meV/atom)

a) P-3m1, 64.0 Å³ per formula unit, relative energy 26 meV/atom; a = 3.117 Å, c = 15.203 Å
   Li (0.333, 0.667, 0.917): 12 Li at 3.08–3.12 Å
   Li (0.667, 0.333, 0.752): 9 Li at 3.08–3.12 Å, 3 Mg at 3.09 Å
   Mg (0.333, 0.667, 0.587): 3 Li at 3.09 Å, 9 Mg at 3.12–3.20 Å
b) C2/m, 61.5 Å³ per formula unit, relative energy 6 meV/atom; a = 10.931 Å, b = 3.343 Å, c = 7.095 Å, β = 108.5 °
   Li (0.841, 0.000, 0.664): 6 Li at 2.90–3.04 Å, 2 Mg at 3.02 Å
   Li (0.000, 0.500, 0.500): 4 Li at 2.90 Å, 4 Mg at 2.95 Å
   Li (0.000, 0.500, 0.000): 4 Li at 2.98 Å, 4 Mg at 3.02 Å
   Mg (0.834, 0.000, 0.177): 6 Li at 2.95–3.02 Å, 4 Mg at 3.09–3.34 Å
c) I4/mmm, 60.4 Å³ per formula unit, relative energy 0 meV/atom; a = 3.408 Å, c = 10.405 Å
   Li (0.500, 0.500, 0.327): 4 Li at 2.90 Å, 4 Mg at 3.01 Å
   Mg (0.500, 0.500, 0.000): 8 Li at 3.01 Å, 4 Mg at 3.41 Å